## Relaxed crystal structures (computed, machine-learned potential, ±1.2 kcal/mol per atom)

LiMnVP3O12
Space group P1 (No. 1), 36 atoms in the conventional cell
Cell: a = 8.148 Å, b = 8.213 Å, c = 8.550 Å, α = 90.03 °, β = 117.02 °, γ = 119.21 °
Li ×1 at 0.9474 0.2788 0.8611; neighbours 4 O at 1.86–2.08 Å
Li ×1 at 0.0479 0.9186 0.0364; neighbours 4 O at 1.94–2.42 Å
Mn ×1 at 0.2937 0.1611 0.4317; neighbours 6 O at 1.88–2.23 Å
Mn ×1 at 0.7272 0.8626 0.5735; neighbours 6 O at 1.89–2.20 Å
V ×1 at 0.3118 0.6678 0.9373; neighbours 6 O at 1.77–1.99 Å
V ×1 at 0.7205 0.3679 0.0725; neighbours 6 O at 1.76–2.01 Å
P ×1 at 0.2323 0.2673 0.7575; neighbours 4 O at 1.50–1.61 Å
P ×1 at 0.5172 0.9887 0.7481; neighbours 4 O at 1.50–1.58 Å
P ×1 at 0.8047 0.5575 0.7579; neighbours 4 O at 1.48–1.57 Å
P ×1 at 0.2185 0.4632 0.2478; neighbours 4 O at 1.48–1.61 Å
P ×1 at 0.4966 0.0323 0.2477; neighbours 4 O at 1.50–1.57 Å
P ×1 at 0.7928 0.7564 0.2520; neighbours 4 O at 1.49–1.58 Å
O ×1 at 0.4122 0.2462 0.9027; neighbours 1 P at 1.52 Å, 1 V at 1.91 Å
O ×1 at 0.0241 0.1469 0.7605; neighbours 1 P at 1.50 Å, 1 Li at 1.86 Å, 1 Mn at 2.20 Å
O ×1 at 0.3035 0.4887 0.8113; neighbours 1 P at 1.61 Å, 1 V at 1.78 Å
O ×1 at 0.3698 0.8464 0.8200; neighbours 1 P at 1.58 Å, 1 V at 1.77 Å
O ×1 at 0.6984 0.1855 0.8955; neighbours 1 P at 1.54 Å, 1 Li at 1.95 Å, 1 V at 2.01 Å
O ×1 at 0.7723 0.5333 0.9238; neighbours 1 P at 1.55 Å, 1 V at 1.89 Å
O ×1 at 0.1991 0.2290 0.5707; neighbours 1 P at 1.50 Å, 1 Mn at 1.89 Å
O ×1 at 0.6369 0.9027 0.7306; neighbours 1 P at 1.51 Å, 1 Mn at 1.89 Å
O ×1 at 0.3635 0.0007 0.5728; neighbours 1 P at 1.50 Å, 1 Mn at 1.90 Å
O ×1 at 0.0031 0.5395 0.7994; neighbours 1 P at 1.57 Å, 1 V at 1.88 Å, 1 Li at 2.08 Å
O ×1 at 0.8768 0.7687 0.7627; neighbours 1 P at 1.53 Å, 1 Mn at 1.96 Å, 1 Li at 2.07 Å
O ×1 at 0.6109 0.4073 0.5833; neighbours 1 P at 1.48 Å, 1 Mn at 2.07 Å
O ×1 at 0.4085 0.6237 0.4151; neighbours 1 P at 1.48 Å, 1 Mn at 2.06 Å
O ×1 at 0.1520 0.2577 0.2553; neighbours 1 P at 1.51 Å, 1 Mn at 1.88 Å
O ×1 at 0.0042 0.4631 0.2032; neighbours 1 P at 1.61 Å, 1 V at 1.76 Å
O ×1 at 0.6450 0.0167 0.4237; neighbours 1 P at 1.50 Å, 1 Mn at 1.93 Å
O ×1 at 0.3697 0.1131 0.2609; neighbours 1 P at 1.52 Å, 1 Mn at 1.93 Å, 1 Li at 2.11 Å
O ×1 at 0.8341 0.8043 0.4413; neighbours 1 P at 1.50 Å, 1 Mn at 1.89 Å
O ×1 at 0.2310 0.4779 0.0746; neighbours 1 P at 1.53 Å, 1 Li at 1.95 Å, 1 V at 1.99 Å
O ×1 at 0.3142 0.8367 0.0955; neighbours 1 P at 1.55 Å, 1 V at 1.92 Å, 1 Li at 2.42 Å
O ×1 at 0.6474 0.1761 0.1804; neighbours 1 P at 1.57 Å, 1 V at 1.81 Å
O ×1 at 0.7158 0.5366 0.2005; neighbours 1 P at 1.58 Å, 1 V at 1.79 Å
O ×1 at 0.9862 0.8798 0.2324; neighbours 1 P at 1.49 Å, 1 Li at 1.94 Å, 1 Mn at 2.23 Å
O ×1 at 0.5993 0.7712 0.1109; neighbours 1 P at 1.55 Å, 1 V at 1.82 Å
Volume 213.2 Å³ per formula unit, formation energy −985 kcal/mol

---

MgErGa
Space group P-62m (No. 189), 9 atoms in the conventional cell
Cell: a = 7.201 Å, c = 4.357 Å
Er ×3 at 0.5748 0.5748 0.0000; neighbours 5 Ga at 3.06 Å, 6 Mg at 3.22–3.44 Å, 6 Er at 3.72–4.36 Å
Mg ×3 at 0.2446 0.2446 0.5000; neighbours 4 Ga at 2.78–2.80 Å, 2 Mg at 3.05 Å, 6 Er at 3.22–3.44 Å
Ga ×2 at 0.6667 0.3333 0.5000; neighbours 3 Mg at 2.78 Å, 6 Er at 3.06 Å
Ga ×1 at 0.0000 0.0000 0.0000; neighbours 6 Mg at 2.80 Å, 3 Er at 3.06 Å
Volume 65.2 Å³ per formula unit, formation energy −38 kcal/mol
Same arrangement of atoms: TmMnGe, MgNdGa, YbAgGe, LiYbGe

---

Rb2H5AsO6
Space group P2_1/c (No. 14), 56 atoms in the conventional cell
Cell: a = 7.590 Å, b = 13.710 Å, c = 7.935 Å, β = 119.23 °
Rb ×4 at 0.2392 0.7644 0.7560; neighbours 9 O at 2.79–3.67 Å
Rb ×4 at 0.7555 0.5799 0.7374; neighbours 12 O at 2.95–3.61 Å
As ×4 at 0.7606 0.6414 0.2595; neighbours 4 O at 1.67–1.74 Å
H ×4 at 0.1644 0.5867 0.4594; neighbours 1 O at 0.98 Å
H ×4 at 0.1726 0.9683 0.3884; neighbours 1 O at 0.98 Å
H ×4 at 0.3405 0.5350 0.6326; neighbours 1 O at 0.98 Å
H ×4 at 0.3491 0.9164 0.5674; neighbours 1 O at 0.98 Å
H ×4 at 0.7261 0.7298 0.9981; neighbours 1 O at 1.01 Å
O ×4 at 0.6293 0.7004 0.0374; neighbours 1 H at 1.01 Å, 1 As at 1.74 Å, 3 Rb at 2.84–3.40 Å
O ×4 at 0.9346 0.5706 0.2500; neighbours 1 As at 1.67 Å, 3 Rb at 3.09–3.61 Å
O ×4 at 0.8692 0.7279 0.4276; neighbours 1 As at 1.67 Å, 4 Rb at 2.79–3.67 Å
O ×4 at 0.5810 0.5817 0.2810; neighbours 1 As at 1.67 Å, 3 Rb at 3.19–3.33 Å
O ×4 at 0.3056 0.5964 0.5596; neighbours 2 H at 0.98 Å, 4 Rb at 2.92–3.25 Å
O ×4 at 0.2055 0.9106 0.4719; neighbours 2 H at 0.98 Å, 4 Rb at 2.93–3.18 Å
Volume 180.1 Å³ per formula unit, formation energy −491 kcal/mol

---

Y2IrAu
Space group P4/mmm (No. 123), 4 atoms in the conventional cell
Cell: a = 4.955 Å, c = 3.416 Å
Y ×2 at 0.5000 0.0000 0.0000; neighbours 4 Au at 3.01 Å, 4 Ir at 3.01 Å, 6 Y at 3.42–3.50 Å
Ir ×1 at 0.0000 0.0000 0.5000; neighbours 8 Y at 3.01 Å, 2 Ir at 3.42 Å
Au ×1 at 0.5000 0.5000 0.5000; neighbours 8 Y at 3.01 Å
Volume 83.9 Å³ per formula unit, formation energy −73 kcal/mol

---

K2PdC4N4
Space group P2_1/c (No. 14), 22 atoms in the conventional cell
Cell: a = 4.250 Å, b = 7.819 Å, c = 13.028 Å, β = 94.41 °
K ×4 at 0.2208 0.9529 0.8435; neighbours 6 N at 2.78–3.12 Å
Pd ×2 at 0.5000 0.0000 0.5000; neighbours 4 C at 1.98 Å
C ×4 at 0.3402 0.1249 0.6180; neighbours 1 N at 1.17 Å, 1 Pd at 1.98 Å
C ×4 at 0.6599 0.2791 0.9494; neighbours 1 N at 1.17 Å, 1 Pd at 1.99 Å
N ×4 at 0.2531 0.2041 0.6862; neighbours 1 C at 1.17 Å, 3 K at 2.81–3.01 Å
N ×4 at 0.7500 0.3538 0.4237; neighbours 1 C at 1.17 Å, 3 K at 2.78–3.12 Å
Volume 215.8 Å³ per formula unit, formation energy −44 kcal/mol

---

Zr3Si
Space group P6_3/mmc (No. 194), 8 atoms in the conventional cell
Cell: a = 6.078 Å, c = 4.913 Å
Zr ×6 at 0.3441 0.1721 0.7500; neighbours 12 Zr at 2.94–4.24 Å, 4 Si at 2.99–3.04 Å
Si ×2 at 0.6667 0.3333 0.2500; neighbours 12 Zr at 2.99–3.04 Å
Volume 78.6 Å³ per formula unit, formation energy −34 kcal/mol
Same arrangement of atoms: Yb3Si